SrAO3 in Pm-3m (No. 221): A = Ta, W, Os and Hg (calculated, ±3 kJ/mol per atom)

- SrTaO3: a 4.019 Å, formation energy from the elements -1517 kJ/mol
- SrWO3: a 3.970 Å, formation energy from the elements -1246 kJ/mol
- SrOsO3: a 3.941 Å, formation energy from the elements -913 kJ/mol
- SrHgO3: a 4.141 Å, formation energy from the elements -549 kJ/mol


GTl3 in Pm-3m (No. 221): G = Pr, Nd, Pm, Eu, Tb, Dy, Ho, Er, Tm and Lu (±5 kJ/mol per atom)

compound,a (Å),volume per formula unit (Å³),G–Tl distance (Å),energy of formation (kJ/mol)
PrTl3,4.711,104.6,3.33,-191
NdTl3,4.698,103.7,3.32,-188
PmTl3,4.684,102.8,3.31,-184
EuTl3,4.781,109.3,3.38,-155
TbTl3,4.644,100.2,3.28,-160
DyTl3,4.640,99.9,3.28,-157
HoTl3,4.637,99.7,3.28,-150
ErTl3,4.630,99.2,3.27,-142
TmTl3,4.628,99.1,3.27,-134
LuTl3,4.601,97.4,3.25,-117


ZnTTiP3O12 in R3c (No. 161): T = Cr, Fe, Co and Cu (±0.03 eV per atom)

| compound | a (Å) | c (Å) | T–O distance (Å) | formation energy from the elements (eV per formula unit) |
| --- | --- | --- | --- | --- |
| ZnCrTiP3O12 | 8.471 | 20.437 | 1.91 | -46.47 |
| ZnFeTiP3O12 | 8.507 | 20.437 | 1.90 | -44.87 |
| ZnCoTiP3O12 | 8.500 | 20.357 | 1.89 | -42.96 |
| ZnCuTiP3O12 | 8.451 | 20.347 | 1.90 | -40.66 |


A2C3N6 in R-3c (No. 167): A = Al, Ga and In (±5 kJ/mol per atom)

- Al2C3N6: a 5.401 Å, c 27.434 Å, A–N distance 1.98 Å, formation energy from the elements -474 kJ/mol
- Ga2C3N6: a 5.558 Å, c 27.757 Å, A–N distance 2.02 Å, formation energy from the elements 7 kJ/mol
- In2C3N6: a 6.038 Å, c 28.837 Å, A–N distance 2.20 Å, formation energy from the elements 92 kJ/mol